## Relaxed crystal structure (computed, ±0.03 eV/atom)

### CuPd11P6O34
Space group P-1 (No. 2), 104 atoms in the conventional cell
Cell: a = 10.388 Å, b = 11.908 Å, c = 14.204 Å, α = 99.91 °, β = 90.58 °, γ = 90.38 °
Cu ×2 at 0.4971 0.6620 0.3415; neighbours 5 O at 1.91–2.30 Å
P ×2 at 0.6867 0.0443 0.2670; neighbours 4 O at 1.50–1.61 Å
P ×2 at 0.4463 0.6749 0.0571; neighbours 4 O at 1.49–1.70 Å
P ×2 at 0.6761 0.2915 0.2650; neighbours 4 O at 1.51–1.58 Å
P ×2 at 0.1775 0.3459 0.2964; neighbours 4 O at 1.45–1.68 Å
P ×2 at 0.9572 0.6795 0.2228; neighbours 4 O at 1.46–1.61 Å
P ×2 at 0.2010 0.0304 0.4117; neighbours 4 O at 1.50–1.61 Å
Pd ×2 at 0.2196 0.6975 0.1773; neighbours 4 O at 1.99–2.34 Å
Pd ×2 at 0.5022 0.9118 0.3708; neighbours 4 O at 1.98–2.14 Å
Pd ×2 at 0.6441 0.8001 0.1611; neighbours 4 O at 1.93–2.07 Å
Pd ×2 at 0.5978 0.4780 0.1459; neighbours 4 O at 1.96–2.09 Å
Pd ×2 at 0.4315 0.3966 0.3025; neighbours 4 O at 1.97–2.05 Å
Pd ×2 at 0.2058 0.5736 0.3392; neighbours 6 O at 1.95–2.11 Å
Pd ×2 at 0.0632 0.8693 0.3080; neighbours 5 O at 2.01–2.49 Å
Pd ×2 at 0.7550 0.8192 0.3978; neighbours 5 O at 1.96–2.30 Å
Pd ×2 at 0.7243 0.5223 0.3665; neighbours 4 O at 2.00–2.06 Å
Pd ×2 at 0.4302 0.2698 0.4566; neighbours 4 O at 1.98–2.25 Å
Pd ×2 at 0.2772 0.8347 0.4592; neighbours 4 O at 1.97–2.06 Å
O ×2 at 0.7796 0.0505 0.3594; neighbours 1 O at 1.43 Å, 1 P at 1.61 Å
O ×2 at 0.5369 0.7383 0.9815; neighbours 1 O at 1.36 Å, 1 P at 1.70 Å
O ×2 at 0.7200 0.1630 0.2395; neighbours 2 P at 1.57–1.58 Å
O ×2 at 0.1064 0.2592 0.2325; neighbours 1 P at 1.45 Å
O ×2 at 0.3002 0.2976 0.3466; neighbours 1 P at 1.61 Å, 2 Pd at 1.97–2.12 Å
O ×2 at 0.8414 0.6176 0.1829; neighbours 1 P at 1.46 Å
O ×2 at 0.1671 0.1462 0.4654; neighbours 1 P at 1.50 Å, 1 Pd at 2.07 Å
O ×2 at 0.2045 0.6807 0.4691; neighbours 1 O at 1.39 Å, 2 Pd at 2.01–2.05 Å
O ×2 at 0.3617 0.7678 0.1079; neighbours 1 P at 1.51 Å, 1 Pd at 2.04 Å
O ×2 at 0.0149 0.7767 0.1726; neighbours 1 P at 1.58 Å, 2 Pd at 2.10–2.34 Å
O ×2 at 0.3406 0.9946 0.4445; neighbours 1 P at 1.60 Å, 2 Pd at 2.06–2.14 Å
O ×2 at 0.5492 0.0406 0.3006; neighbours 1 P at 1.51 Å, 1 Pd at 2.03 Å
O ×2 at 0.1821 0.0077 0.3041; neighbours 1 P at 1.52 Å, 1 Pd at 2.06 Å
O ×2 at 0.7272 0.9550 0.1857; neighbours 1 P at 1.50 Å, 1 Pd at 2.00 Å
O ×2 at 0.6385 0.7989 0.0249; neighbours 1 O at 1.36 Å, 1 Pd at 1.93 Å
O ×2 at 0.3826 0.5754 0.9963; neighbours 1 P at 1.49 Å, 1 Pd at 2.02 Å
O ×2 at 0.7869 0.3654 0.3097; neighbours 1 P at 1.51 Å, 1 Pd at 2.02 Å
O ×2 at 0.6289 0.3193 0.1704; neighbours 1 P at 1.52 Å, 1 Pd at 2.01 Å
O ×2 at 0.2641 0.4390 0.2467; neighbours 1 P at 1.68 Å, 2 Pd at 1.99 Å
O ×2 at 0.1042 0.4371 0.3660; neighbours 1 P at 1.55 Å, 1 Pd at 2.03 Å
O ×2 at 0.0834 0.6032 0.2270; neighbours 1 P at 1.61 Å, 2 Pd at 2.01–2.11 Å
O ×2 at 0.9420 0.7441 0.3289; neighbours 1 P at 1.58 Å, 2 Pd at 2.01–2.30 Å
O ×2 at 0.1156 0.9304 0.4442; neighbours 1 P at 1.61 Å, 2 Pd at 2.01–2.06 Å
O ×2 at 0.8486 0.9472 0.3602; neighbours 1 O at 1.43 Å, 2 Pd at 1.96–2.49 Å
O ×2 at 0.6628 0.6777 0.4231; neighbours 3 Pd at 1.98–2.02 Å, 1 Cu at 2.05 Å
O ×2 at 0.5677 0.2923 0.3399; neighbours 1 P at 1.56 Å, 2 Pd at 2.01–2.25 Å
O ×2 at 0.5527 0.6429 0.1253; neighbours 1 P at 1.55 Å, 2 Pd at 2.07–2.09 Å
O ×2 at 0.3285 0.6741 0.2881; neighbours 1 Cu at 1.92 Å, 2 Pd at 1.97–1.99 Å
O ×2 at 0.6226 0.8036 0.2966; neighbours 3 Pd at 1.93–1.98 Å, 1 Cu at 2.30 Å
O ×2 at 0.4570 0.7842 0.4450; neighbours 1 Cu at 1.93 Å, 3 Pd at 1.97–2.05 Å
O ×2 at 0.5640 0.5181 0.2829; neighbours 1 Cu at 1.91 Å, 3 Pd at 1.96–2.05 Å
O ×2 at 0.2973 0.5962 0.4616; neighbours 1 O at 1.39 Å, 1 Pd at 1.95 Å
O ×2 at 0.9465 0.6296 0.4727; neighbours 1 O at 1.21 Å
O ×2 at 0.1077 0.4607 0.5532; neighbours 1 O at 1.21 Å, 1 Pd at 2.06 Å
Volume 865.4 Å³ per formula unit, formation energy -0.980 eV/atom